Crystal structures (computed, ±0.03 eV per atom)

### LaCrTeO6
Space group P-31c (No. 163), 18 atoms in the conventional cell
Cell: a = 5.150 Å, c = 10.358 Å
La ×2 at 0.0000 0.0000 0.5000; neighbours 6 O at 2.44 Å
Cr ×2 at 0.3333 0.6667 0.2500; neighbours 6 O at 1.98 Å
Te ×2 at 0.3333 0.6667 0.7500; neighbours 6 O at 1.92 Å
O ×12 at 0.6328 0.6233 0.3539; neighbours 1 Te at 1.92 Å, 1 Cr at 1.98 Å, 1 La at 2.44 Å
Volume 119.0 Å³ per formula unit, formation energy -21.38 eV per formula unit
Same arrangement of atoms: LiCdCoF6, NdCrTeO6, LiCaGaF6, LiSrGaF6

### LaCrTiO6
Space group P1 (No. 1), 9 atoms in the conventional cell
Cell: a = 5.324 Å, b = 5.350 Å, c = 5.351 Å, α = 119.76 °, β = 118.63 °, γ = 90.94 °
La ×1 at 0.7461 0.2546 0.2399; neighbours 12 O at 2.45–2.97 Å
Ti ×1 at 0.4804 0.5108 0.7182; neighbours 6 O at 1.80–2.14 Å
Cr ×1 at 0.9897 0.0078 0.7246; neighbours 6 O at 1.72–2.03 Å
O ×1 at 0.2045 0.7036 0.7292; neighbours 1 Ti at 1.82 Å, 1 Cr at 2.01 Å, 2 La at 2.45–2.94 Å
O ×1 at 0.7400 0.7531 0.2714; neighbours 1 Cr at 1.75 Å, 1 Ti at 2.14 Å, 2 La at 2.59–2.77 Å
O ×1 at 0.2695 0.2441 0.2513; neighbours 1 Ti at 1.80 Å, 1 Cr at 2.03 Å, 2 La at 2.57–2.76 Å
O ×1 at 0.7491 0.7935 0.7886; neighbours 1 Ti at 1.82 Å, 1 Cr at 1.96 Å, 2 La at 2.46–2.91 Å
O ×1 at 0.2712 0.2027 0.7495; neighbours 1 Cr at 1.72 Å, 1 Ti at 2.09 Å, 2 La at 2.50–2.97 Å
O ×1 at 0.7896 0.2696 0.7672; neighbours 1 Cr at 1.76 Å, 1 Ti at 2.11 Å, 2 La at 2.68 Å
Volume 109.5 Å³ per formula unit, formation energy -24.69 eV per formula unit

### La2CrTiO6
Space group R-3 (No. 148), 30 atoms in the conventional cell
Cell: a = 5.616 Å, c = 13.113 Å
La ×6 at 0.0000 0.0000 0.7503; neighbours 12 O at 2.42–3.20 Å
Ti ×3 at 0.6667 0.3333 0.3333; neighbours 6 O at 2.02 Å
Cr ×3 at 0.0000 0.0000 0.5000; neighbours 6 O at 1.97 Å
O ×18 at 0.7668 0.6729 0.4162; neighbours 1 Cr at 1.97 Å, 1 Ti at 2.02 Å, 4 La at 2.42–3.20 Å
Volume 119.4 Å³ per formula unit, formation energy -33.45 eV per formula unit
Same arrangement of atoms: Sr2CrOsO6, ZnLa2TiO6, Ba2BiTaO6, MgLa2MnO6

### LaCrVO6
Space group C2 (No. 5), 18 atoms in the conventional cell
Cell: a = 7.342 Å, b = 7.795 Å, c = 5.205 Å, β = 134.10 °
La ×2 at 0.5000 0.7308 0.0000; neighbours 12 O at 2.42–2.98 Å
V ×2 at 0.5000 0.4659 0.5000; neighbours 6 O at 1.71–2.25 Å
Cr ×2 at 0.0000 0.4744 0.5000; neighbours 6 O at 1.72–2.12 Å
O ×4 at 0.7707 0.4896 0.9831; neighbours 1 V at 1.83 Å, 1 Cr at 1.94 Å, 2 La at 2.59–2.78 Å
O ×4 at 0.2807 0.5033 0.5589; neighbours 1 V at 1.86 Å, 1 Cr at 1.87 Å, 2 La at 2.42–2.98 Å
O ×2 at 0.0000 0.2542 0.5000; neighbours 1 Cr at 1.72 Å, 1 V at 2.25 Å, 2 La at 2.61 Å
O ×2 at 0.5000 0.2465 0.5000; neighbours 1 V at 1.71 Å, 1 Cr at 2.12 Å, 2 La at 2.64 Å
Volume 106.9 Å³ per formula unit, formation energy -23.20 eV per formula unit

### ZnLaCrWO6
Space group F-43m (No. 216), 40 atoms in the conventional cell
Cell: a = 7.844 Å
La ×4 at 0.5000 0.5000 0.5000; neighbours 12 O at 2.77 Å
Zn ×4 at 0.2500 0.7500 0.7500; neighbours 6 O at 2.02 Å
Cr ×4 at 0.0000 0.0000 0.0000
W ×4 at 0.7500 0.2500 0.2500; neighbours 6 O at 1.90 Å
O ×24 at 0.7500 0.4923 0.2500; neighbours 1 W at 1.90 Å, 1 Zn at 2.02 Å, 2 La at 2.77 Å
Volume 120.7 Å³ per formula unit, formation energy -21.61 eV per formula unit
Same arrangement of atoms: KMnHfSbO6

### ZnLaCrWO6
Space group Pc (No. 7), 20 atoms in the conventional cell
Cell: a = 5.308 Å, b = 5.591 Å, c = 9.212 Å, β = 124.04 °
La ×2 at 0.7682 0.2919 0.7548; neighbours 12 O at 2.34–3.37 Å
Zn ×2 at 0.2470 0.7572 0.7678; neighbours 4 O at 2.04–2.21 Å
Cr ×2 at 0.0013 0.2557 0.5001; neighbours 6 O at 1.93–2.07 Å
W ×2 at 0.5005 0.2295 0.0004; neighbours 6 O at 1.93–2.10 Å
O ×2 at 0.3256 0.7738 0.2463; neighbours 1 Cr at 1.94 Å, 1 W at 1.98 Å, 2 La at 2.34–3.02 Å
O ×2 at 0.1541 0.9943 0.9241; neighbours 1 Cr at 1.93 Å, 1 W at 2.04 Å, 1 Zn at 2.21 Å, 2 La at 2.41–3.37 Å
O ×2 at 0.7562 0.0428 0.5401; neighbours 1 W at 1.93 Å, 1 Cr at 1.94 Å, 2 La at 2.39–3.26 Å
O ×2 at 0.2564 0.5385 0.9500; neighbours 1 Cr at 2.02 Å, 1 W at 2.05 Å, 1 Zn at 2.05 Å, 2 La at 2.58–2.76 Å
O ×2 at 0.8797 0.5626 0.5671; neighbours 1 Cr at 2.05 Å, 1 Zn at 2.09 Å, 1 W at 2.10 Å, 2 La at 2.60–2.72 Å
O ×2 at 0.6109 0.2704 0.2492; neighbours 1 W at 2.04 Å, 1 Zn at 2.04 Å, 1 Cr at 2.07 Å, 2 La at 2.58–3.25 Å
Volume 113.3 Å³ per formula unit, formation energy -23.75 eV per formula unit

### ZnLaCr2O6
Space group Pm (No. 6), 20 atoms in the conventional cell
Cell: a = 5.248 Å, b = 7.656 Å, c = 5.284 Å, β = 90.65 °
La ×1 at 0.9998 0.5000 0.7172; neighbours 12 O at 2.35–3.15 Å
La ×1 at 0.5109 0.0000 0.2839; neighbours 12 O at 2.37–3.17 Å
Zn ×1 at 0.5079 0.5000 0.2245; neighbours 4 O at 2.03–2.21 Å
Zn ×1 at 0.9917 0.0000 0.7816; neighbours 4 O at 2.06–2.23 Å
Cr ×2 at 0.4927 0.2510 0.7616; neighbours 6 O at 1.79–2.04 Å
Cr ×2 at 0.0022 0.7520 0.2466; neighbours 6 O at 1.93–2.03 Å
O ×1 at 0.0663 0.0000 0.1974; neighbours 2 Cr at 1.95 Å, 1 Zn at 2.23 Å, 2 La at 2.37–2.95 Å
O ×2 at 0.2228 0.7124 0.9594; neighbours 2 Cr at 1.79–1.94 Å, 2 La at 2.37–3.17 Å
O ×2 at 0.3248 0.6941 0.4457; neighbours 2 Cr at 1.92–2.03 Å, 1 Zn at 2.13 Å, 2 La at 2.68 Å
O ×1 at 0.3808 0.0000 0.7324; neighbours 2 Cr at 2.01 Å, 1 Zn at 2.06 Å, 2 La at 2.47–2.99 Å
O ×1 at 0.5638 0.5000 0.8109; neighbours 2 Cr at 1.96 Å, 1 Zn at 2.21 Å, 2 La at 2.35–3.00 Å
O ×2 at 0.7147 0.2076 0.0229; neighbours 2 Cr at 1.83–1.93 Å, 2 La at 2.37–3.15 Å
O ×2 at 0.8107 0.1958 0.5573; neighbours 2 Cr at 1.98–2.04 Å, 1 Zn at 2.13 Å, 2 La at 2.60–2.67 Å
O ×1 at 0.8923 0.5000 0.2649; neighbours 2 Cr at 2.02 Å, 1 Zn at 2.03 Å, 2 La at 2.45–2.95 Å
Volume 106.1 Å³ per formula unit, formation energy -24.62 eV per formula unit

### La4CrS7
Space group P2_1 (No. 4), 24 atoms in the conventional cell
Cell: a = 10.263 Å, b = 6.689 Å, c = 10.289 Å, β = 119.39 °
La ×2 at 0.0017 0.0567 0.0010; neighbours 6 S at 2.80–2.85 Å
La ×2 at 0.1434 0.2302 0.7403; neighbours 7 S at 2.78–3.41 Å
La ×2 at 0.2568 0.2346 0.4003; neighbours 7 S at 2.80–3.40 Å
La ×2 at 0.5996 0.2281 0.8558; neighbours 7 S at 2.77–3.33 Å
Cr ×2 at 0.3322 0.6533 0.6708; neighbours 4 S at 2.38–2.44 Å
S ×2 at 0.1088 0.8102 0.8528; neighbours 5 La at 2.81–3.40 Å
S ×2 at 0.1479 0.8111 0.2528; neighbours 5 La at 2.80–3.33 Å
S ×2 at 0.7471 0.8124 0.8935; neighbours 5 La at 2.81–3.41 Å
S ×2 at 0.4141 0.4817 0.9035; neighbours 1 Cr at 2.41 Å, 3 La at 2.77–3.03 Å
S ×2 at 0.0956 0.4852 0.5082; neighbours 1 Cr at 2.44 Å, 3 La at 2.78–3.01 Å
S ×2 at 0.4876 0.4900 0.5922; neighbours 1 Cr at 2.38 Å, 3 La at 2.80–3.06 Å
S ×2 at 0.3338 0.0165 0.6634; neighbours 1 Cr at 2.43 Å, 3 La at 2.83 Å
Volume 307.7 Å³ per formula unit, formation energy -23.33 eV per formula unit


BaLaCrTiO6 polymorphs (±6 kJ/mol)

a) Pmma, 120.2 Å³ per formula unit, energy above the lowest 0.0 kJ/mol
   Ba: 12 O at 2.78–2.89 Å
   La: 12 O at 2.58–2.78 Å
   Ti: 6 O at 1.93–1.99 Å
   Cr: 6 O at 1.94–1.98 Å
   O: 0 to 2 Ti at 1.93–1.99 Å, 0 to 4 Ba at 2.78–2.89 Å, 0 to 2 Cr at 1.94–1.98 Å, 0 to 4 La at 2.58–2.78 Å

b) F-43m, 120.2 Å³ per formula unit, energy above the lowest 11.3 kJ/mol
   Ba: 12 O at 2.77 Å
   La: 12 O at 2.77 Å
   Ti: 6 O at 1.95 Å
   Cr: 6 O at 1.97 Å
   O: 1 Ti at 1.95 Å, 1 Cr at 1.97 Å, 2 Ba at 2.77 Å, 2 La at 2.77 Å


Crystal structures (±0.05 eV per atom)

### CaLaMnCrO6
Space group Pc (No. 7), 20 atoms in the conventional cell
Cell: a = 5.376 Å, b = 5.375 Å, c = 9.297 Å, β = 125.25 °
Ca ×2 at 0.2569 0.2854 0.7501; neighbours 10 O at 2.35–3.04 Å
La ×2 at 0.7458 0.7733 0.7500; neighbours 12 O at 2.40–3.09 Å
Mn ×2 at 0.5001 0.7502 0.0004; neighbours 6 O at 1.89 Å
Cr ×2 at 0.9992 0.7510 0.4995; neighbours 6 O at 1.96 Å
O ×2 at 0.1947 0.2627 0.2547; neighbours 1 Mn at 1.89 Å, 1 Cr at 1.96 Å, 2 La at 2.40–2.99 Å, 2 Ca at 2.46–2.97 Å
O ×2 at 0.7419 0.5327 0.9685; neighbours 1 Mn at 1.89 Å, 1 Cr at 1.97 Å, 2 La at 2.42–3.08 Å, 2 Ca at 2.56–2.67 Å
O ×2 at 0.3151 0.5247 0.5316; neighbours 1 Mn at 1.90 Å, 1 Cr at 1.97 Å, 2 La at 2.42–3.09 Å, 2 Ca at 2.57–2.65 Å
O ×2 at 0.6718 0.0299 0.9623; neighbours 1 Mn at 1.90 Å, 1 Cr at 1.98 Å, 1 Ca at 2.38 Å, 2 La at 2.62–2.68 Å
O ×2 at 0.2581 0.0392 0.5377; neighbours 1 Mn at 1.90 Å, 1 Cr at 1.97 Å, 1 Ca at 2.38 Å, 2 La at 2.62–2.69 Å
O ×2 at 0.8164 0.7583 0.2450; neighbours 1 Mn at 1.90 Å, 1 Cr at 1.97 Å, 2 Ca at 2.35–3.04 Å, 2 La at 2.55–2.89 Å
Volume 109.7 Å³ per formula unit, formation energy -28.68 eV per formula unit

### Na4TiP2O9
Space group Aem2 (No. 39), 64 atoms in the conventional cell
Cell: a = 7.550 Å, b = 15.466 Å, c = 7.025 Å
Na ×4 at 0.0045 0.7500 0.2460; neighbours 8 O at 2.41–2.95 Å
Na ×4 at 0.5000 0.5000 0.2498; neighbours 8 O at 2.40–2.83 Å
Na ×8 at 0.2306 0.6141 0.5033; neighbours 5 O at 2.17–2.47 Å
Ti ×4 at 0.4896 0.7500 0.2692; neighbours 6 O at 1.74–2.07 Å
P ×8 at 0.2421 0.6190 0.9980; neighbours 4 O at 1.51–1.57 Å
O ×8 at 0.0492 0.6450 0.9932; neighbours 1 P at 1.51 Å, 3 Na at 2.17–2.43 Å
O ×8 at 0.6675 0.8412 0.3176; neighbours 1 P at 1.57 Å, 1 Ti at 1.98 Å, 3 Na at 2.44–2.95 Å
O ×8 at 0.3246 0.8409 0.1820; neighbours 1 P at 1.56 Å, 1 Ti at 1.98 Å, 3 Na at 2.47–2.83 Å
O ×8 at 0.2884 0.5239 0.9992; neighbours 1 P at 1.51 Å, 3 Na at 2.18–2.41 Å
O ×4 at 0.5989 0.7500 0.9983; neighbours 2 Ti at 1.74–2.07 Å, 2 Na at 2.46 Å
Volume 205.1 Å³ per formula unit, formation energy -43.03 eV per formula unit

### CePtGa
Space group Pnma (No. 62), 12 atoms in the conventional cell
Cell: a = 7.105 Å, b = 4.453 Å, c = 7.733 Å
Ce ×4 at 0.9829 0.2500 0.1972; neighbours 6 Pt at 2.95–3.52 Å, 6 Ga at 3.12–3.29 Å, 6 Ce at 3.64–4.45 Å
Ga ×4 at 0.3324 0.2500 0.9239; neighbours 4 Pt at 2.62–2.75 Å, 6 Ce at 3.12–3.29 Å
Pt ×4 at 0.2187 0.2500 0.5972; neighbours 4 Ga at 2.62–2.75 Å, 6 Ce at 2.95–3.52 Å
Volume 61.2 Å³ per formula unit, formation energy -3.31 eV per formula unit

### RbMg14WO16
Space group Pmmm (No. 47), 32 atoms in the conventional cell
Cell: a = 4.374 Å, b = 8.547 Å, c = 8.695 Å
Rb ×1 at 0.0000 0.0000 0.0000; neighbours 14 O at 2.19–3.76 Å
Mg ×1 at 0.0000 0.5000 0.0000; neighbours 6 O at 1.87–2.25 Å
Mg ×1 at 0.0000 0.5000 0.5000; neighbours 6 O at 2.09–2.19 Å
Mg ×2 at 0.5000 0.0000 0.2414; neighbours 6 O at 2.10–2.25 Å
Mg ×2 at 0.5000 0.5000 0.2486; neighbours 6 O at 2.14–2.19 Å
Mg ×2 at 0.5000 0.2554 0.0000; neighbours 6 O at 2.09–2.20 Å
Mg ×2 at 0.5000 0.2560 0.5000; neighbours 6 O at 2.09–2.19 Å
Mg ×4 at 0.0000 0.2568 0.2452; neighbours 6 O at 2.08–2.22 Å
W ×1 at 0.0000 0.0000 0.5000; neighbours 6 O at 2.00–2.19 Å
O ×2 at 0.0000 0.2810 0.0000; neighbours 5 Mg at 1.87–2.20 Å, 1 Rb at 2.40 Å
O ×2 at 0.0000 0.2530 0.5000; neighbours 5 Mg at 2.11–2.22 Å, 1 W at 2.16 Å
O ×4 at 0.5000 0.2495 0.2519; neighbours 6 Mg at 2.13–2.19 Å, 2 Rb at 3.76 Å
O ×1 at 0.5000 0.0000 0.0000; neighbours 4 Mg at 2.10–2.18 Å, 2 Rb at 2.19 Å
O ×1 at 0.5000 0.0000 0.5000; neighbours 2 W at 2.19 Å, 4 Mg at 2.19–2.25 Å
O ×1 at 0.5000 0.5000 0.0000; neighbours 6 Mg at 2.09–2.19 Å
O ×1 at 0.5000 0.5000 0.5000; neighbours 6 Mg at 2.09–2.19 Å
O ×2 at 0.0000 0.0000 0.2701; neighbours 1 W at 2.00 Å, 4 Mg at 2.20 Å, 1 Rb at 2.35 Å
O ×2 at 0.0000 0.5000 0.2592; neighbours 6 Mg at 2.08–2.25 Å
Volume 325.0 Å³ per formula unit, formation energy -85.32 eV per formula unit


CaLaCrLO6 (Pc), L = Ti, V, Mn, Fe and Ni (±0.7 kcal/mol per atom)

- CaLaCrTiO6: a 5.428 Å, b 5.455 Å, c 9.406 Å, β 125.3 °, volume per formula unit 113.7 Å³, L–O distance 1.94 Å, formation energy -765 kcal/mol
- CaLaCrVO6: a 5.377 Å, b 5.402 Å, c 9.363 Å, β 124.7 °, volume per formula unit 111.8 Å³, L–O distance 1.87 Å, formation energy -706 kcal/mol
- CaLaCrMnO6: a 5.376 Å, b 5.375 Å, c 9.297 Å, β 125.3 °, volume per formula unit 109.7 Å³, L–O distance 1.89 Å, formation energy -661 kcal/mol
- CaLaCrFeO6: a 5.430 Å, b 5.441 Å, c 9.329 Å, β 125.4 °, volume per formula unit 112.3 Å³, L–O distance 1.97 Å, formation energy -630 kcal/mol
- CaLaCrNiO6: a 5.421 Å, b 5.485 Å, c 9.208 Å, β 126.0 °, volume per formula unit 110.8 Å³, L–O distance 2.00 Å, formation energy -584 kcal/mol